# Relaxed crystal structures (calculated, machine-learned potential, ±6 kJ/mol per atom)

### Rb2MnV2Cl2O6
Space group P1 (No. 1), 26 atoms in the conventional cell
Cell: a = 5.368 Å, b = 8.628 Å, c = 11.119 Å, α = 98.96 °, β = 96.72 °, γ = 100.54 °
Rb ×1; neighbours 3 O at 2.89–3.39 Å, 5 Cl at 3.22–3.89 Å
Rb ×1; neighbours 7 O at 2.90–3.37 Å, 2 Cl at 3.12–3.17 Å
Rb ×1; neighbours 7 O at 2.70–3.47 Å, 1 Cl at 3.26 Å
Rb ×1; neighbours 4 O at 2.77–3.51 Å, 3 Cl at 3.20–3.38 Å
Mn ×1; neighbours 4 O at 1.67–2.17 Å, 1 Cl at 2.42 Å
Mn ×1; neighbours 4 O at 1.95–2.62 Å, 2 Cl at 2.46–2.91 Å
V ×1; neighbours 4 O at 1.61–2.01 Å, 1 Cl at 2.27 Å
V ×1; neighbours 4 O at 1.62–2.01 Å, 1 Cl at 2.35 Å, 1 V at 2.70 Å
V ×1; neighbours 4 O at 1.71–1.74 Å, 1 V at 2.70 Å
V ×1; neighbours 4 O at 1.64–1.80 Å
Cl ×1; neighbours 1 Mn at 2.46 Å, 4 Rb at 3.22–3.89 Å
Cl ×1; neighbours 2 Mn at 2.42–2.91 Å, 2 Rb at 3.20–3.30 Å
Cl ×1; neighbours 1 V at 2.35 Å, 4 Rb at 3.12–3.57 Å
Cl ×1; neighbours 1 V at 2.27 Å, 1 Rb at 3.22 Å
O ×1; neighbours 2 V at 1.72–2.01 Å, 2 Rb at 2.70–2.88 Å
O ×1; neighbours 2 V at 1.71–2.00 Å, 2 Rb at 3.23–3.47 Å
O ×1; neighbours 1 V at 1.62 Å, 1 Mn at 2.17 Å
O ×1; neighbours 1 V at 1.61 Å, 4 Rb at 2.97–3.39 Å
O ×1; neighbours 1 V at 1.64 Å, 3 Rb at 2.89–3.21 Å
O ×1; neighbours 2 V at 1.76–2.01 Å, 1 Mn at 2.10 Å
O ×1; neighbours 2 V at 1.72–1.92 Å, 1 Mn at 2.62 Å, 1 Rb at 3.37 Å
O ×1; neighbours 2 Mn at 1.77–1.95 Å, 2 Rb at 2.73–2.77 Å
O ×1; neighbours 2 V at 1.71–1.96 Å, 1 Rb at 2.90 Å
O ×1; neighbours 1 V at 1.80 Å, 2 Mn at 1.90–2.10 Å
O ×1; neighbours 1 Mn at 1.67 Å, 4 Rb at 2.80–3.51 Å
O ×1; neighbours 2 V at 1.74–1.94 Å, 2 Rb at 2.92–3.20 Å
Volume 247.2 Å³ per formula unit, formation energy -2672 kJ/mol

### Ba2ErNbO6
Space group Fm-3m (No. 225), 40 atoms in the conventional cell
Cell: a = 8.393 Å
Ba ×8; neighbours 12 O at 2.97 Å
Er ×4; neighbours 6 O at 2.21 Å
Nb ×4; neighbours 6 O at 1.99 Å
O ×24; neighbours 1 Nb at 1.99 Å, 1 Er at 2.21 Å, 4 Ba at 2.97 Å
Volume 147.8 Å³ per formula unit, formation energy -3339 kJ/mol

### Ce4S3O4
Space group Pbam (No. 55), 22 atoms in the conventional cell
Cell: a = 6.815 Å, b = 14.517 Å, c = 3.924 Å
Ce ×4; neighbours 4 O at 2.40–3.29 Å, 5 S at 2.93–3.03 Å
Ce ×4; neighbours 4 O at 2.16–2.38 Å, 4 S at 2.78–3.33 Å
S ×4; neighbours 6 Ce at 2.78–3.33 Å
S ×2; neighbours 6 Ce at 2.99–3.03 Å
O ×4; neighbours 4 Ce at 2.16–3.29 Å
O ×4; neighbours 4 Ce at 2.19–2.44 Å
Volume 194.1 Å³ per formula unit, formation energy -3423 kJ/mol

### Mg3Sb
Space group Pm-3m (No. 221), 4 atoms in the conventional cell
Cell: a = 4.468 Å
Mg ×3; neighbours 8 Mg at 3.16 Å, 4 Sb at 3.16 Å
Sb ×1; neighbours 12 Mg at 3.16 Å
Volume 89.2 Å³ per formula unit, formation energy -80 kJ/mol

### LiBi2S3O12
Space group R-3c (No. 167), 108 atoms in the conventional cell
Cell: a = 9.316 Å, c = 20.303 Å
Li ×6; neighbours 6 O at 2.27 Å
Bi ×12; neighbours 6 O at 2.39 Å
S ×18; neighbours 4 O at 1.47 Å
O ×36; neighbours 1 S at 1.48 Å, 1 Li at 2.27 Å, 1 Bi at 2.41 Å
O ×36; neighbours 1 S at 1.47 Å, 1 Bi at 2.39 Å
Volume 254.3 Å³ per formula unit, formation energy -2573 kJ/mol

### CaU2H4Si2O12
Space group P2_1 (No. 4), 42 atoms in the conventional cell
Cell: a = 6.692 Å, b = 6.925 Å, c = 12.817 Å, β = 103.41 °
Ca ×2; neighbours 6 O at 2.17–2.54 Å
U ×2; neighbours 7 O at 1.82–2.50 Å
U ×2; neighbours 7 O at 1.78–2.50 Å
Si ×2; neighbours 4 O at 1.58–1.66 Å
Si ×2; neighbours 4 O at 1.57–1.68 Å
H ×2
H ×2
H ×2; neighbours 1 O at 0.99 Å
H ×2; neighbours 1 O at 0.96 Å
O ×2; neighbours 1 H at 0.99 Å, 1 Si at 1.68 Å, 1 U at 2.50 Å
O ×2; neighbours 1 Si at 1.57 Å, 1 Ca at 2.17 Å
O ×2; neighbours 1 Si at 1.63 Å, 2 U at 2.31–2.50 Å, 1 Ca at 2.54 Å
O ×2; neighbours 1 Si at 1.62 Å, 2 U at 2.26–2.44 Å
O ×2; neighbours 1 Si at 1.58 Å, 1 U at 2.17 Å
O ×2; neighbours 1 H at 0.96 Å, 1 Si at 1.66 Å, 1 Ca at 2.41 Å
O ×2; neighbours 1 U at 1.78 Å
O ×2; neighbours 1 U at 1.82 Å, 1 Ca at 2.46 Å
O ×2; neighbours 1 U at 1.81 Å, 1 Ca at 2.36 Å
O ×2; neighbours 1 Si at 1.63 Å, 2 U at 2.29–2.47 Å
O ×2; neighbours 1 U at 1.82 Å, 1 Ca at 2.38 Å
O ×2; neighbours 1 Si at 1.64 Å, 2 U at 2.32–2.38 Å
Volume 288.9 Å³ per formula unit, formation energy -5316 kJ/mol